Crystal structures (calculated, ±0.05 eV per atom)

BiP4O12
Space group Pc (No. 7), 68 atoms in the conventional cell
Cell: a = 10.029 Å, b = 8.708 Å, c = 12.584 Å, β = 125.08 °
Bi ×2; neighbours 8 O at 2.33–2.55 Å
Bi ×2; neighbours 8 O at 2.14–2.26 Å
P ×2; neighbours 4 O at 1.47–1.60 Å
P ×2; neighbours 4 O at 1.47–1.61 Å
P ×2; neighbours 4 O at 1.49–1.58 Å
P ×2; neighbours 4 O at 1.46–1.61 Å
P ×2; neighbours 4 O at 1.47–1.59 Å
P ×2; neighbours 4 O at 1.47–1.60 Å
P ×2; neighbours 4 O at 1.47–1.59 Å
P ×2; neighbours 4 O at 1.47–1.59 Å
O ×2; neighbours 1 P at 1.52 Å, 1 Bi at 2.17 Å
O ×2; neighbours 1 P at 1.47 Å, 1 Bi at 2.44 Å
O ×2; neighbours 1 P at 1.51 Å, 1 Bi at 2.15 Å
O ×2; neighbours 1 P at 1.47 Å, 1 Bi at 2.47 Å
O ×2; neighbours 1 P at 1.47 Å, 1 Bi at 2.33 Å
O ×2; neighbours 2 P at 1.59–1.60 Å
O ×2; neighbours 2 P at 1.58 Å
O ×2; neighbours 1 P at 1.47 Å, 1 Bi at 2.35 Å
O ×2; neighbours 1 P at 1.50 Å, 1 Bi at 2.20 Å
O ×2; neighbours 1 P at 1.47 Å, 1 Bi at 2.33 Å
O ×2; neighbours 2 P at 1.59 Å
O ×2; neighbours 2 P at 1.58 Å
O ×2; neighbours 2 P at 1.58–1.61 Å
O ×2; neighbours 1 P at 1.49 Å, 1 Bi at 2.26 Å
O ×2; neighbours 1 P at 1.51 Å, 1 Bi at 2.21 Å
O ×2; neighbours 2 P at 1.59–1.61 Å
O ×2; neighbours 1 P at 1.52 Å, 1 Bi at 2.14 Å
O ×2; neighbours 2 P at 1.58 Å
O ×2; neighbours 1 P at 1.50 Å, 1 Bi at 2.23 Å
O ×2; neighbours 1 P at 1.46 Å, 1 Bi at 2.55 Å
O ×2; neighbours 2 P at 1.57–1.61 Å
O ×2; neighbours 1 P at 1.47 Å, 1 Bi at 2.39 Å
O ×2; neighbours 1 P at 1.47 Å, 1 Bi at 2.41 Å
O ×2; neighbours 1 P at 1.51 Å, 1 Bi at 2.17 Å
Volume 224.8 Å³ per formula unit, formation energy -35.66 eV per formula unit

---

ScZrVNi3
Space group R3m (No. 160), 18 atoms in the conventional cell
Cell: a = 5.051 Å, c = 11.839 Å
Zr ×3; neighbours 9 Ni at 2.82–2.96 Å, 3 V at 2.95 Å, 4 Sc at 3.04–3.05 Å
Sc ×3; neighbours 9 Ni at 2.85–2.94 Å, 3 V at 2.96 Å, 4 Zr at 3.04–3.05 Å
V ×3; neighbours 6 Ni at 2.45 Å, 3 Zr at 2.95 Å, 3 Sc at 2.96 Å
Ni ×9; neighbours 2 V at 2.45 Å, 4 Ni at 2.52 Å, 3 Zr at 2.82–2.96 Å, 3 Sc at 2.85–2.94 Å
Volume 87.2 Å³ per formula unit, formation energy -2.02 eV per formula unit
Same arrangement of atoms: ScZrMnNi3

---

Cs2RbAlF6
Space group Fm-3m (No. 225), 40 atoms in the conventional cell
Cell: a = 8.961 Å
Cs ×8; neighbours 12 F at 3.20 Å
Rb ×4; neighbours 6 F at 2.67 Å
Al ×4; neighbours 6 F at 1.81 Å
F ×24; neighbours 1 Al at 1.81 Å, 1 Rb at 2.67 Å, 4 Cs at 3.20 Å
Volume 179.9 Å³ per formula unit, formation energy -34.76 eV per formula unit

---

Na3Mn2C2P2O14
Space group Pc (No. 7), 46 atoms in the conventional cell
Cell: a = 8.994 Å, b = 6.211 Å, c = 10.309 Å, β = 91.36 °
Na ×2; neighbours 6 O at 2.17–2.57 Å
Na ×2; neighbours 7 O at 2.24–2.95 Å
Na ×2; neighbours 6 O at 2.21–3.03 Å
Mn ×2; neighbours 6 O at 1.89–1.93 Å, 1 C at 2.34 Å
Mn ×2; neighbours 6 O at 1.92–2.16 Å
P ×2; neighbours 4 O at 1.52–1.55 Å
P ×2; neighbours 4 O at 1.52–1.55 Å
C ×2; neighbours 3 O at 1.22–1.31 Å, 1 Mn at 2.34 Å
C ×2; neighbours 3 O at 1.22–1.34 Å
O ×2; neighbours 1 C at 1.22 Å, 1 Na at 2.17 Å
O ×2; neighbours 1 C at 1.31 Å, 1 Mn at 1.91 Å, 1 Na at 2.57 Å
O ×2; neighbours 1 C at 1.31 Å, 1 Mn at 1.91 Å, 1 Na at 2.45 Å
O ×2; neighbours 1 P at 1.55 Å, 1 Mn at 1.91 Å, 1 Na at 2.40 Å
O ×2; neighbours 1 P at 1.54 Å, 1 Mn at 1.89 Å
O ×2; neighbours 1 P at 1.55 Å, 1 Mn at 1.92 Å, 1 Na at 2.46 Å
O ×2; neighbours 1 P at 1.53 Å, 1 Mn at 1.93 Å, 1 Na at 2.39 Å
O ×2; neighbours 1 P at 1.52 Å, 1 Mn at 2.12 Å, 2 Na at 2.41–2.44 Å
O ×2; neighbours 1 P at 1.55 Å, 1 Mn at 1.92 Å, 2 Na at 2.95–3.03 Å
O ×2; neighbours 1 P at 1.54 Å, 1 Mn at 1.95 Å, 2 Na at 2.47–2.71 Å
O ×2; neighbours 1 P at 1.52 Å, 1 Mn at 1.93 Å, 1 Na at 2.51 Å
O ×2; neighbours 1 C at 1.30 Å, 1 Mn at 2.16 Å, 2 Na at 2.21–2.24 Å
O ×2; neighbours 1 C at 1.34 Å, 1 Mn at 1.93 Å, 2 Na at 2.27–2.31 Å
O ×2; neighbours 1 C at 1.22 Å, 2 Na at 2.26–2.28 Å
Volume 287.8 Å³ per formula unit, formation energy -48.23 eV per formula unit

* * *

Polymorphs of Bi3P2O10 (±7 meV/atom)

1) P-1, 190.6 Å³ per formula unit, energy above the lowest 0 meV/atom; a = 6.778 Å, b = 7.008 Å, c = 9.148 Å, α = 112.1 °, β = 107.2 °, γ = 90.3 °
   Bi: 5 to 8 O at 2.14–2.82 Å
   P: 4 O at 1.52–1.55 Å
   O: 1 to 4 Bi at 2.14–2.82 Å, 0 to 1 P at 1.52–1.55 Å
2) P1, 212.7 Å³ per formula unit, energy above the lowest 56 meV/atom; a = 5.238 Å, b = 6.760 Å, c = 7.046 Å, α = 111.0 °, β = 111.5 °, γ = 92.1 °
   Bi: 6 O at 2.15–2.72 Å
   P: 4 O at 1.52–1.57 Å
   O: 0 to 1 P at 1.52–1.57 Å, 1 to 3 Bi at 2.15–2.72 Å
3) P1, 207.4 Å³ per formula unit, energy above the lowest 15 meV/atom; a = 6.649 Å, b = 7.449 Å, c = 9.608 Å, α = 75.3 °, β = 89.7 °, γ = 65.2 °
   Bi: 5 to 8 O at 1.94–2.89 Å
   P: 4 O at 1.50–1.62 Å
   O: 1 to 4 Bi at 1.94–2.89 Å, 0 to 1 P at 1.50–1.62 Å

* * *

Crystal structures (±0.05 eV per atom)

Bi5P3O15
Space group P-1 (No. 2), 92 atoms in the conventional cell
Cell: a = 10.017 Å, b = 11.791 Å, c = 12.003 Å, α = 111.19 °, β = 93.61 °, γ = 107.67 °
Bi ×2 at 0.8139 0.4871 0.4912
Bi ×2 at 0.1470 0.8298 0.1531
Bi ×2 at 0.4828 0.1516 0.8302
Bi ×2 at 0.6603 0.1469 0.4689
Bi ×2 at 0.9893 0.4880 0.1385
Bi ×2 at 0.3213 0.8137 0.8063
Bi ×2 at 0.7803 0.6915 0.9999
Bi ×2 at 0.0943 0.0056 0.6949
Bi ×2 at 0.4328 0.3528 0.3516
Bi ×2 at 0.3239 0.3100 0.6782
P ×2 at 0.0017 0.2596 0.6041
P ×2 at 0.3357 0.5911 0.2697
P ×2 at 0.6705 0.9230 0.9306
P ×2 at 0.6894 0.9310 0.5770
P ×2 at 0.0270 0.2658 0.2398
P ×2 at 0.3613 0.5981 0.9055
O ×2 at 0.7202 0.9563 0.4625
O ×2 at 0.0583 0.2970 0.1269
O ×2 at 0.3889 0.6300 0.7935
O ×2 at 0.9580 0.1196 0.2017
O ×2 at 0.3051 0.4490 0.8654
O ×2 at 0.6264 0.7823 0.5356
O ×2 at 0.9059 0.2163 0.4804
O ×2 at 0.2364 0.5491 0.1489
O ×2 at 0.5620 0.8892 0.8158
O ×2 at 0.0862 0.1678 0.5977
O ×2 at 0.4155 0.4965 0.2600
O ×2 at 0.7320 0.8146 0.9063
O ×2 at 0.9217 0.3350 0.2905
O ×2 at 0.2467 0.6547 0.9563
O ×2 at 0.5812 0.9955 0.6283
O ×2 at 0.0496 0.1448 0.8607
O ×2 at 0.3769 0.4792 0.5265
O ×2 at 0.7039 0.8086 0.2071
O ×2 at 0.8254 0.9878 0.6761
O ×2 at 0.1638 0.3245 0.3380
O ×2 at 0.4957 0.6609 0.0060
O ×2 at 0.1177 0.3938 0.6375
O ×2 at 0.4528 0.7245 0.2988
O ×2 at 0.7832 0.0564 0.9632
O ×2 at 0.0177 0.3824 0.9571
O ×2 at 0.3428 0.7175 0.6209
O ×2 at 0.6869 0.0480 0.2852
O ×2 at 0.9105 0.2637 0.7017
O ×2 at 0.2504 0.6031 0.3725
O ×2 at 0.5905 0.9340 0.0386
Volume 308.9 Å³ per formula unit, formation energy -44.06 eV per formula unit

Mg11Tb17Ni8
Space group Pmmm (No. 47), 36 atoms in the conventional cell
Cell: a = 3.633 Å, b = 10.819 Å, c = 21.628 Å
Tb ×4 at 0.5000 0.8216 0.1629
Tb ×4 at 0.5000 0.8266 0.6614
Tb ×2 at 0.5000 0.5000 0.1401
Tb ×2 at 0.5000 0.5000 0.6311
Tb ×2 at 0.5000 0.2205 0.0000
Tb ×2 at 0.5000 0.2369 0.5000
Tb ×1 at 0.0000 0.5000 0.0000
Mg ×2 at 0.0000 0.0000 0.0733
Mg ×2 at 0.0000 0.0000 0.5699
Mg ×4 at 0.0000 0.3574 0.2539
Mg ×2 at 0.0000 0.0000 0.2493
Mg ×1 at 0.0000 0.5000 0.5000
Ni ×4 at 0.0000 0.6896 0.0944
Ni ×4 at 0.0000 0.6903 0.5956
Volume 850.2 Å³ per formula unit, formation energy -8.83 eV per formula unit

TlAsO4
Space group I4_1/a (No. 88), 24 atoms in the conventional cell, origin choice 2
Cell: a = 4.829 Å, c = 11.758 Å
Tl ×4 at 0.5000 0.7500 0.6250
As ×4 at 0.5000 0.7500 0.1250
O ×16 at 0.1632 0.5003 0.7009
Volume 68.5 Å³ per formula unit, formation energy -7.38 eV per formula unit
Same arrangement of atoms: CaSeO4, TbPO4

* * *

Crystal structure (±0.7 kcal/mol per atom)

### Li3Bi2P3O12
Space group R-3 (No. 148), 120 atoms in the conventional cell
Cell: a = 8.735 Å, c = 24.506 Å
Li ×18 at 0.6370 0.9538 0.6214
Bi ×6 at 0.0000 0.0000 0.3412
Bi ×6 at 0.3333 0.6667 0.5109
P ×18 at 0.3357 0.3538 0.4102
O ×18 at 0.1379 0.2431 0.3929
O ×18 at 0.8247 0.5892 0.4250
O ×18 at 0.0313 0.5602 0.3605
O ×18 at 0.3540 0.4749 0.4572
Volume 269.9 Å³ per formula unit, formation energy -1046 kcal/mol
Same arrangement of atoms: Li3In2P3O12